Crystal structure (computed, ±0.7 kcal/mol per atom)

Li3Ni2P7O21
Space group P-1 (No. 2), 66 atoms in the conventional cell
Cell: a = 6.763 Å, b = 6.954 Å, c = 18.361 Å, α = 79.41 °, β = 83.59 °, γ = 65.28 °
Li ×2 at 0.6504 0.9472 0.7702
Li ×2 at 0.2295 0.5725 0.5733
Li ×2 at 0.8868 0.3794 0.8910
Ni ×2 at 0.8001 0.3934 0.6112
Ni ×2 at 0.1075 0.7133 0.8751
P ×2 at 0.7100 0.6764 0.9919
P ×2 at 0.7845 0.7994 0.5053
P ×2 at 0.6775 0.9996 0.0826
P ×2 at 0.4501 0.8819 0.4024
P ×2 at 0.0741 0.9705 0.7162
P ×2 at 0.8837 0.6365 0.2687
P ×2 at 0.4301 0.5474 0.7432
O ×2 at 0.7915 0.7895 0.0422
O ×2 at 0.7262 0.0184 0.5341
O ×2 at 0.8320 0.6696 0.9186
O ×2 at 0.5951 0.9821 0.6700
O ×2 at 0.4588 0.8262 0.9842
O ×2 at 0.1272 0.9639 0.9060
O ×2 at 0.6721 0.8783 0.4276
O ×2 at 0.0258 0.6986 0.4921
O ×2 at 0.8158 0.8905 0.2592
O ×2 at 0.7346 0.4633 0.0320
O ×2 at 0.9551 0.9003 0.7826
O ×2 at 0.2710 0.7611 0.6927
O ×2 at 0.6710 0.6797 0.5544
O ×2 at 0.5286 0.9706 0.1435
O ×2 at 0.4736 0.6535 0.4132
O ×2 at 0.3957 0.5906 0.8214
O ×2 at 0.9570 0.5384 0.3461
O ×2 at 0.0130 0.5544 0.2021
O ×2 at 0.0494 0.9155 0.3509
O ×2 at 0.6521 0.4754 0.7101
O ×2 at 0.6528 0.6299 0.2658
Volume 385.2 Å³ per formula unit, formation energy -1771 kcal/mol